Relaxed crystal structures (computed, ±0.05 eV per atom)

### Ce7Ru3
Space group P6_3mc (No. 186), 20 atoms in the conventional cell
Cell: a = 9.810 Å, c = 6.257 Å
Ce ×6 at 0.4617 0.5383 0.5425; neighbours 4 Ru at 2.84–3.49 Å, 11 Ce at 3.39–3.93 Å
Ce ×6 at 0.8754 0.7509 0.7533; neighbours 4 Ru at 2.78–3.51 Å, 11 Ce at 3.59–3.84 Å
Ce ×2 at 0.3333 0.6667 0.0199; neighbours 3 Ru at 2.91 Å, 12 Ce at 3.48–3.93 Å
Ru ×6 at 0.8156 0.6312 0.2905; neighbours 9 Ce at 2.78–3.51 Å
Volume 260.7 Å³ per formula unit, formation energy -2.46 eV per formula unit
Same arrangement of atoms: Th7Ni3, Th7Pt3, Th7Fe3, Pr7Pd3

---

### Ce16Ru9
Space group R-3m (No. 166), 150 atoms in the conventional cell
Cell: a = 13.565 Å, c = 22.616 Å
Ce ×18 at 0.9622 0.6289 0.8333; neighbours 6 Ru at 3.07–3.21 Å, 11 Ce at 3.30–4.01 Å
Ce ×18 at 0.9162 0.0838 0.8805; neighbours 4 Ru at 2.57–3.34 Å, 14 Ce at 3.30–5.08 Å
Ce ×18 at 0.8538 0.4269 0.9579; neighbours 4 Ru at 2.58–2.92 Å, 12 Ce at 3.55–5.01 Å
Ce ×18 at 0.6150 0.9483 0.6667; neighbours 6 Ru at 3.06–3.64 Å, 13 Ce at 3.55–5.08 Å
Ce ×18 at 0.4831 0.2415 0.0843; neighbours 5 Ru at 2.63–3.52 Å, 15 Ce at 3.59–5.06 Å
Ce ×3 at 0.6667 0.3333 0.8333; neighbours 6 Ru at 3.50 Å, 12 Ce at 3.57–4.01 Å
Ce ×3 at 0.6667 0.3333 0.3333; neighbours 12 Ce at 3.34–3.82 Å, 6 Ru at 3.84 Å
Ru ×18 at 0.8768 0.1232 0.1114; neighbours 9 Ce at 2.57–3.84 Å, 1 Ru at 3.23 Å
Ru ×18 at 0.4350 0.2175 0.9306; neighbours 9 Ce at 2.58–3.52 Å
Ru ×18 at 0.9159 0.4579 0.0830; neighbours 9 Ce at 2.63–3.64 Å
Volume 600.7 Å³ per formula unit, formation energy -7.13 eV per formula unit